## Relaxed crystal structures (calculated, ±0.03 eV/atom)

Na9Zn5Ta7Si9S9O72
Space group P1 (No. 1), 111 atoms in the conventional cell
Cell: a = 8.719 Å, b = 8.749 Å, c = 22.056 Å, α = 89.51 °, β = 89.52 °, γ = 60.12 °
Na: neighbours 5 to 8 O at 2.18–3.01 Å
Ta: neighbours 6 O at 1.83–2.22 Å
Zn: neighbours 4 to 5 O at 1.87–2.25 Å
Si: neighbours 4 O at 1.54–1.72 Å
S: neighbours 4 O at 1.42–1.53 Å
O: neighbours 0 to 1 Si at 1.54–1.72 Å, 0 to 1 Zn at 1.87–2.25 Å, 0 to 2 Na at 2.18–3.01 Å, 0 to 1 S at 1.42–1.53 Å, 0 to 1 Ta at 1.83–2.22 Å
Volume 1458.6 Å³ per formula unit, formation energy -2.354 eV/atom

---

Na6Zn4Ta20Si21S15O144
Space group P1 (No. 1), 210 atoms in the conventional cell
Cell: a = 8.743 Å, b = 15.132 Å, c = 22.279 Å, α = 89.54 °, β = 89.89 °, γ = 89.93 °
Na: neighbours 5 to 6 O at 2.26–3.02 Å
Ta: neighbours 6 O at 1.82–2.23 Å
Zn: neighbours 3 to 6 O at 1.87–2.35 Å
Si: neighbours 4 O at 1.55–1.70 Å
S: neighbours 4 O at 1.42–1.52 Å
O: neighbours 0 to 1 S at 1.42–1.52 Å, 0 to 1 Zn at 1.87–2.35 Å, 0 to 1 Si at 1.55–1.70 Å, 0 to 1 Ta at 1.82–2.23 Å, 0 to 1 Na at 2.26–3.02 Å
Volume 2947.3 Å³ per formula unit, formation energy -2.547 eV/atom